Relaxed crystal structure (calculated, ±3 kJ/mol per atom)

V2O5
Space group P2_1/m (No. 11), 14 atoms in the conventional cell
Cell: a = 6.260 Å, b = 3.562 Å, c = 7.050 Å, β = 90.22 °
V ×2; neighbours 6 O at 1.57–2.26 Å
V ×2; neighbours 6 O at 1.63–2.28 Å
O ×2; neighbours 3 V at 1.87–2.13 Å
O ×2; neighbours 2 V at 1.73–1.88 Å
O ×2; neighbours 2 V at 1.63–2.06 Å
O ×2; neighbours 4 V at 1.87–2.28 Å
O ×2; neighbours 1 V at 1.57 Å
Volume 78.6 Å³ per formula unit, formation energy -1564 kJ/mol

---

Relaxed crystal structures (±0.7 kcal/mol per atom)

### VO2
Space group Cmcm (No. 63), 24 atoms in the conventional cell
Cell: a = 5.600 Å, b = 8.307 Å, c = 6.031 Å
V ×4 at 0.0000 0.5000 0.5000
V ×4 at 0.5000 0.3579 0.7500
O ×8 at 0.5000 0.2395 0.5297
O ×8 at 0.2338 0.4797 0.7500
Volume 35.1 Å³ per formula unit, formation energy -170 kcal/mol

---

### V2O5
Space group P1 (No. 1), 105 atoms in the conventional cell
Cell: a = 10.446 Å, b = 12.198 Å, c = 12.364 Å, α = 89.13 °, β = 86.86 °, γ = 85.39 °
V: neighbours 4 to 6 O at 1.57–2.73 Å, 0 to 2 V at 2.65–2.76 Å
O: neighbours 0 to 1 O at 1.45–1.47 Å, 1 to 3 V at 1.57–2.73 Å
Volume 104.5 Å³ per formula unit, formation energy -349 kcal/mol

---

### V2O3
Space group Ibam (No. 72), 20 atoms in the conventional cell
Cell: a = 5.401 Å, b = 8.969 Å, c = 5.606 Å
V ×8 at 0.5000 0.6969 0.2500
O ×8 at 0.7792 0.7282 0.0000
O ×4 at 0.0000 0.0000 0.7500
Volume 67.9 Å³ per formula unit, formation energy -257 kcal/mol

---

### VO2
Space group Cc (No. 9), 36 atoms in the conventional cell
Cell: a = 5.452 Å, b = 8.156 Å, c = 9.032 Å, β = 91.78 °
V ×4 at 0.7580 0.7670 0.4877
V ×4 at 0.4783 0.9301 0.2513
V ×4 at 0.5013 0.5745 0.2378
O ×4 at 0.9390 0.7421 0.8804
O ×4 at 0.0526 0.7475 0.6117
O ×4 at 0.8120 0.4130 0.8597
O ×4 at 0.8307 0.9240 0.3729
O ×4 at 0.6708 0.5812 0.6449
O ×4 at 0.6786 0.0797 0.1536
Volume 33.5 Å³ per formula unit, formation energy -166 kcal/mol

---

### V2O5
Space group P1 (No. 1), 105 atoms in the conventional cell
Cell: a = 11.825 Å, b = 11.865 Å, c = 11.883 Å, α = 88.16 °, β = 86.54 °, γ = 88.10 °
V: neighbours 4 to 6 O at 1.56–2.71 Å, 0 to 1 V at 2.68–2.85 Å
O: neighbours 1 to 3 V at 1.56–2.71 Å
Volume 110.8 Å³ per formula unit, formation energy -355 kcal/mol

---

### V2O3
Space group C2/c (No. 15), 20 atoms in the conventional cell
Cell: a = 5.692 Å, b = 4.840 Å, c = 7.672 Å, β = 103.08 °
V ×8 at 0.8163 0.6112 0.8410
O ×8 at 0.8533 0.5494 0.0991
O ×4 at 0.0000 0.0815 0.2500
Volume 51.5 Å³ per formula unit, formation energy -269 kcal/mol

---

### V3O7
Space group C2/c (No. 15), 120 atoms in the conventional cell
Cell: a = 21.885 Å, b = 3.674 Å, c = 18.241 Å, β = 95.70 °
V ×8 at 0.0305 0.2523 0.4445
V ×8 at 0.3043 0.3221 0.5594
V ×8 at 0.3376 0.2449 0.7455
V ×4 at 0.5000 0.3153 0.7500
V ×8 at 0.3295 0.2547 0.3746
O ×8 at 0.1054 0.2449 0.4358
O ×8 at 0.4954 0.7477 0.3592
O ×8 at 0.1723 0.2462 0.7319
O ×8 at 0.2868 0.2464 0.4522
O ×8 at 0.2938 0.7517 0.1650
O ×8 at 0.3169 0.7540 0.3468
O ×8 at 0.0898 0.2504 0.2693
O ×4 at 0.0000 0.7441 0.2500
O ×8 at 0.1923 0.2626 0.9386
O ×8 at 0.1013 0.2431 0.5919
O ×8 at 0.4764 0.7499 0.5258
Volume 121.6 Å³ per formula unit, formation energy -550 kcal/mol

---

### VO2
Space group P-1 (No. 2), 12 atoms in the conventional cell
Cell: a = 4.862 Å, b = 5.179 Å, c = 5.867 Å, α = 89.98 °, β = 72.59 °, γ = 81.76 °
V ×2 at 0.9837 0.7546 0.1359
V ×2 at 0.3608 0.1931 0.2784
O ×2 at 0.7401 0.6690 0.4420
O ×2 at 0.2548 0.8846 0.8437
O ×2 at 0.7667 0.0888 0.7045
O ×2 at 0.7893 0.6128 0.9187
Volume 34.8 Å³ per formula unit, formation energy -169 kcal/mol